## Crystal structures of Li2Fe2TiO5 (calculated, from a machine-learned potential, ±6 kJ/mol)

1) P1, 90.3 Å³ per formula unit, relative energy 0.0 kJ/mol; a = 5.169 Å, b = 5.192 Å, c = 7.694 Å, α = 82.2 °, β = 70.8 °, γ = 67.9 °
   Li: 5 to 6 O at 1.99–2.18 Å
   Ti: 6 O at 1.91–2.12 Å, 0 to 1 Fe at 2.82 Å
   Fe: 6 O at 2.00–2.24 Å, 0 to 1 Ti at 2.82 Å
   O: 1 to 2 Ti at 1.91–2.12 Å, 1 to 3 Li at 1.99–2.18 Å, 1 to 3 Fe at 2.00–2.24 Å
2) Cc, 88.7 Å³ per formula unit, relative energy 11.4 kJ/mol; a = 5.031 Å, b = 14.761 Å, c = 5.029 Å, β = 108.2 °
   Li: 6 O at 1.99–2.15 Å
   Ti: 6 O at 1.92–2.15 Å
   Fe: 6 O at 2.06–2.21 Å
   O: 2 to 3 Li at 1.99–2.15 Å, 2 to 3 Fe at 2.06–2.21 Å, 1 to 2 Ti at 1.92–2.15 Å
3) P-1, 89.6 Å³ per formula unit, relative energy 29.9 kJ/mol; a = 4.093 Å, b = 5.962 Å, c = 7.815 Å, α = 103.0 °, β = 104.9 °, γ = 90.3 °
   Li: 6 O at 1.98–2.28 Å
   Ti: 6 O at 1.88–2.18 Å, 1 Fe at 2.82 Å
   Fe: 6 O at 2.00–2.46 Å, 0 to 1 Ti at 2.82 Å
   O: 0 to 2 Ti at 1.88–2.18 Å, 1 to 3 Li at 1.98–2.28 Å, 1 to 4 Fe at 2.00–2.46 Å
4) P-1, 89.0 Å³ per formula unit, relative energy 24.2 kJ/mol; a = 4.206 Å, b = 4.979 Å, c = 9.384 Å, α = 88.0 °, β = 90.0 °, γ = 65.1 °
   Li: 6 O at 1.96–2.14 Å
   Ti: 6 O at 1.85–2.27 Å
   Fe: 6 O at 2.04–2.26 Å
   O: 1 to 4 Li at 1.96–2.14 Å, 0 to 2 Ti at 1.85–2.27 Å, 1 to 4 Fe at 2.04–2.26 Å


## Crystal structures of Li2Fe3BiO8 (±2 kcal/mol)

a) P4_332, 155.7 Å³ per formula unit, relative energy 0.0 kcal/mol; a = 8.541 Å
   Li (0.001, 0.001, 0.001): 4 O at 1.98–2.02 Å
   Fe (0.112, 0.138, 0.625): 6 O at 1.96–2.10 Å
   Bi (0.125, 0.875, 0.375): 6 O at 2.09 Å
   O (0.108, 0.119, 0.388): 1 Li at 2.02 Å, 2 Fe at 2.04–2.10 Å, 1 Bi at 2.09 Å
   O (0.117, 0.617, 0.883): 3 Fe at 1.96 Å, 1 Li at 1.98 Å
b) R-3m, 156.3 Å³ per formula unit, relative energy 5.2 kcal/mol; a = 5.954 Å, c = 15.268 Å
   Li (0.667, 0.333, 0.202): 4 O at 2.00–2.08 Å
   Fe (0.500, 0.500, 0.000): 6 O at 1.99–2.05 Å
   Bi (0.333, 0.667, 0.167): 6 O at 2.09 Å
   O (0.000, 0.000, 0.267): 3 Fe at 1.99 Å, 1 Li at 2.08 Å
   O (0.489, 0.978, 0.254): 1 Li at 2.00 Å, 2 Fe at 2.05 Å, 1 Bi at 2.09 Å


## Crystal structures of Li2Fe3F8 (±8 kJ/mol)

A) P2_1/c, 160.9 Å³ per formula unit, energy above the lowest 51.0 kJ/mol
   Li: 4 F at 1.83–1.91 Å
   Fe: 5 to 6 F at 1.95–2.19 Å
   F: 1 Li at 1.83–1.91 Å, 2 to 3 Fe at 1.95–2.19 Å

B) P-1, 142.9 Å³ per formula unit, energy above the lowest 53.6 kJ/mol
   Li: 5 to 6 F at 1.90–2.32 Å
   Fe: 4 to 7 F at 1.92–2.34 Å
   F: 1 to 2 Li at 1.90–2.32 Å, 2 to 3 Fe at 1.92–2.34 Å

C) P-1, 142.4 Å³ per formula unit, energy above the lowest 0.0 kJ/mol
   Li: 6 F at 1.89–2.33 Å
   Fe: 6 F at 1.97–2.12 Å
   F: 1 to 2 Li at 1.89–2.33 Å, 2 to 3 Fe at 1.97–2.12 Å


## Crystal structures of Li2Fe3NbO8 (±7 meV/atom)

a) P4_332, 149.8 Å³ per formula unit, energy above the lowest 30 meV/atom; a = 8.431 Å
   Li (0.499, 0.499, 0.499): 4 O at 1.97–2.00 Å
   Nb (0.625, 0.375, 0.875): 6 O at 1.99 Å
   Fe (0.618, 0.632, 0.125): 6 O at 1.96–2.08 Å
   O (0.615, 0.610, 0.884): 1 Nb at 1.99 Å, 1 Li at 2.00 Å, 2 Fe at 2.04–2.08 Å
   O (0.614, 0.114, 0.386): 3 Fe at 1.96 Å, 1 Li at 1.97 Å

b) P6_3mc, 144.2 Å³ per formula unit, energy above the lowest 0 meV/atom; a = 5.894 Å, c = 9.588 Å
   Li (0.667, 0.333, 0.403): 4 O at 1.95–1.97 Å
   Li (0.000, 0.000, 0.490): 4 O at 1.79–1.97 Å
   Nb (0.667, 0.333, 0.994): 6 O at 1.93–2.09 Å
   Fe (0.828, 0.657, 0.717): 6 O at 1.94–2.11 Å
   O (0.832, 0.664, 0.091): 1 Nb at 1.93 Å, 1 Li at 1.97 Å, 2 Fe at 2.11 Å
   O (0.518, 0.482, 0.844): 1 Li at 1.97 Å, 2 Fe at 2.00 Å, 1 Nb at 2.09 Å
   O (0.667, 0.333, 0.607): 1 Li at 1.95 Å, 3 Fe at 1.96 Å
   O (0.000, 0.000, 0.803): 1 Li at 1.79 Å, 3 Fe at 1.94 Å

c) R-3m, 150.2 Å³ per formula unit, energy above the lowest 37 meV/atom; a = 5.928 Å, c = 14.805 Å
   Li (0.667, 0.333, 0.203): 4 O at 1.99–2.01 Å
   Nb (0.333, 0.667, 0.167): 6 O at 1.99 Å
   Fe (0.500, 0.000, 0.000): 6 O at 1.98–2.05 Å
   O (0.667, 0.333, 0.067): 3 Fe at 1.98 Å, 1 Li at 2.01 Å
   O (0.031, 0.515, 0.250): 1 Nb at 1.99 Å, 1 Li at 1.99 Å, 2 Fe at 2.05 Å


## Crystal structures of Li2Fe3P4O14

A) P-1, 249.2 Å³ per formula unit, relative energy 31 meV/atom; a = 5.545 Å, b = 6.943 Å, c = 7.264 Å, α = 100.9 °, β = 95.5 °, γ = 112.6 °
   Li: 4 O at 1.92–2.03 Å
   Fe: 5 to 6 O at 2.06–2.24 Å
   P: 4 O at 1.50–1.61 Å
   O: 1 to 2 P at 1.50–1.61 Å, 0 to 2 Fe at 2.06–2.24 Å, 0 to 1 Li at 1.92–2.03 Å

B) P2_1/c, 253.9 Å³ per formula unit, relative energy 43 meV/atom; a = 7.280 Å, b = 7.256 Å, c = 11.064 Å, β = 119.7 °
   Li: 5 O at 1.85–2.15 Å
   Fe: 5 to 6 O at 1.96–2.22 Å
   P: 4 O at 1.50–1.59 Å
   O: 1 to 2 P at 1.50–1.59 Å, 0 to 2 Fe at 1.96–2.22 Å, 0 to 1 Li at 1.85–2.15 Å

C) P2_1/c, 263.9 Å³ per formula unit, relative energy 24 meV/atom; a = 7.020 Å, b = 9.384 Å, c = 9.404 Å, β = 121.6 °
   Li: 4 O at 1.90–2.01 Å
   Fe: 5 to 6 O at 1.97–2.36 Å
   P: 4 O at 1.49–1.61 Å
   O: 1 to 2 P at 1.49–1.61 Å, 0 to 2 Li at 1.90–2.01 Å, 0 to 2 Fe at 1.97–2.36 Å

D) P-1, 246.3 Å³ per formula unit, relative energy 18 meV/atom; a = 5.230 Å, b = 6.376 Å, c = 15.716 Å, α = 82.7 °, β = 82.6 °, γ = 72.2 °
   Li: 3 to 4 O at 1.91–2.12 Å
   Fe: 5 to 6 O at 1.99–2.30 Å
   P: 4 O at 1.49–1.60 Å
   O: 1 to 2 P at 1.49–1.60 Å, 0 to 2 Fe at 1.99–2.30 Å, 0 to 3 Li at 1.91–2.12 Å

E) P2_1/c, 252.4 Å³ per formula unit, relative energy 0 meV/atom; a = 7.276 Å, b = 7.836 Å, c = 9.389 Å, β = 109.4 °
   Li: 5 O at 1.97–2.34 Å
   Fe: 6 O at 2.04–2.32 Å
   P: 4 O at 1.50–1.61 Å
   O: 1 to 2 P at 1.50–1.61 Å, 0 to 2 Fe at 2.04–2.32 Å, 0 to 1 Li at 1.97–2.34 Å


## Crystal structures of Li2Fe3SbO8

a) R-3m, 150.6 Å³ per formula unit, energy above the lowest 26 meV/atom
   Li: 4 O at 1.99 Å
   Fe: 6 O at 1.98–2.05 Å
   Sb: 6 O at 1.99 Å
   O: 3 Fe at 1.98 Å, 1 Li at 1.99 Å
   O: 1 Sb at 1.99 Å, 1 Li at 2.00 Å, 2 Fe at 2.05 Å
b) P4_332, 150.1 Å³ per formula unit, energy above the lowest 14 meV/atom
   Li: 4 O at 1.99 Å
   Fe: 6 O at 1.96–2.10 Å
   Sb: 6 O at 1.98 Å
   O: 1 Sb at 1.98 Å, 1 Li at 2.00 Å, 2 Fe at 2.03–2.10 Å
   O: 3 Fe at 1.96 Å, 1 Li at 1.99 Å
c) P6_3mc, 143.9 Å³ per formula unit, energy above the lowest 0 meV/atom
   Li: 4 O at 1.94–1.96 Å
   Li: 4 O at 1.79–2.00 Å
   Fe: 6 O at 1.93–2.07 Å
   Sb: 6 O at 1.98–2.02 Å
   O: 1 Sb at 1.98 Å, 1 Li at 2.00 Å, 2 Fe at 2.07 Å
   O: 1 Li at 1.96 Å, 1 Sb at 2.02 Å, 2 Fe at 2.05 Å
   O: 1 Li at 1.94 Å, 3 Fe at 1.95 Å
   O: 1 Li at 1.79 Å, 3 Fe at 1.93 Å